# Lowest-energy products of mixtures of solids, 0 K (calculated, from a machine-learned potential)

BN + ScN: no products of lower energy found
UO3 + IrO2: no products of lower energy found
AuCl3 + 3 Li → Au + 3 LiCl   -11.50 ± 0.14 eV
FeSe + Be → Fe + BeSe   -1.52 ± 0.12 eV
40 ZrS2 + 40 Ce → 13 Ce2S3 + 14 CeS + Zr40S27   -117.89 ± 1.4 eV
2 Y2Se3 + 3 Zr → 4 YSe + Zr2Se + ZrSe   -0.82 ± 0.5 eV
Cr2S3 + EuS: no products of lower energy found
K2Se + BaSe: no products of lower energy found

---

BaCl2 + FeCl3: no products of lower energy found
BaF2 + V: no products of lower energy found
HCl + LaCl3: no products of lower energy found

---

ReCl4 + AcCl3: no products of lower energy found
18 P2S3 + RuS2 = RuP4 + 8 P4S7   -1.30 ± 0.9 eV
2 Ag2Se + Zr = 4 Ag + ZrSe2   -3.70 ± 0.3 eV

---

TmBr3 + CeBr3: no products of lower energy found
3 CrN + 3 Sr -> 2 Cr + Sr3CrN3   -55 ± 17 kcal/mol
DyBr3 + Ag: no products of lower energy found
BaSe + Gd2Se3 -> BaGd2Se4   -6 ± 5 kcal/mol

---

BaI2 + 2 K -> Ba + 2 KI
Formation energies (eV): BaI2 -6.325; K 0.000; Ba 0.000; KI -3.407.
ΔE = 1×(0.000) + 2×(-3.407) − 1×(-6.325) − 2×(0.000) ≈ -0.49 ± 0.1 eV

3 TaCl5 + 5 Nd -> 3 Ta + 5 NdCl3
Formation energies (eV): TaCl5 -9.047; Nd 0.000; Ta 0.000; NdCl3 -10.754.
ΔE = 3×(0.000) + 5×(-10.754) − 3×(-9.047) − 5×(0.000) ≈ -26.63 ± 0.5 eV

3 PmCl3 + U -> 3 PmCl2 + UCl3
Formation energies (eV): PmCl3 -10.055; U 0.000; PmCl2 -7.286; UCl3 -9.163.
ΔE = 3×(-7.286) + 1×(-9.163) − 3×(-10.055) − 1×(0.000) ≈ -0.86 ± 0.3 eV

GeBr2 + 2 CuBr2 -> 2 CuBr + GeBr4
Formation energies (eV): GeBr2 -1.73; CuBr2 -1.29; CuBr -1.02; GeBr4 -3.58.
ΔE = 2×(-1.02) + 1×(-3.58) − 1×(-1.73) − 2×(-1.29) = -1.31 ± 0.07 eV

BaO + Mn: no products of lower energy found

PmN + GdN: no products of lower energy found

NbBr5 + 5 Cs -> Nb + 5 CsBr
Formation energies (eV): NbBr5 -5.549; Cs 0.000; Nb 0.000; CsBr -4.146.
ΔE = 1×(0.000) + 5×(-4.146) − 1×(-5.549) − 5×(0.000) ≈ -15.18 ± 0.2 eV

In2S3 + Eu2S3 -> EuS2 + EuIn2S4
Formation energies (eV): In2S3 -3.71; Eu2S3 -10.06; EuS2 -5.15; EuIn2S4 -8.86.
ΔE = 1×(-5.15) + 1×(-8.86) − 1×(-3.71) − 1×(-10.06) = -0.24 ± 0.2 eV

ErCl3 + TlCl: no products of lower energy found

Nd2O3 + Sm2O3: no products of lower energy found

---

3 MgCl2 + 2 Nd = 3 Mg + 2 NdCl3
Formation energies (kJ/mol): MgCl2 -643.56; Nd 0.00; Mg 0.00; NdCl3 -1037.63.
ΔE = 3×(0.00) + 2×(-1037.63) − 3×(-643.56) − 2×(0.00) ≈ -145 ± 20 kJ/mol

CdBr2 + Ca = Cd + CaBr2
Formation energies (kJ/mol): CdBr2 -305; Ca 0; Cd 0; CaBr2 -672.
ΔE = 1×(0) + 1×(-672) − 1×(-305) − 1×(0) = -367 ± 8 kJ/mol

AcBr3 + Zr: no products of lower energy found